Crystal structures of Y2Zn17 (calculated, ±7 meV/atom)

A) R-3m, 300.6 Å³ per formula unit, relative energy 0 meV/atom; a = 8.923 Å, c = 13.079 Å
   Y (0.667, 0.333, 0.998): 19 Zn at 3.08–3.43 Å, 1 Y at 4.31 Å
   Zn (0.505, 0.009, 0.847): 9 Zn at 2.53–2.85 Å, 3 Y at 3.19–3.43 Å
   Zn (0.667, 0.333, 0.433): 13 Zn at 2.61–2.96 Å, 1 Y at 3.08 Å
   Zn (0.500, 0.000, 0.500): 10 Zn at 2.57–2.72 Å, 2 Y at 3.39 Å
   Zn (0.702, 0.000, 0.000): 10 Zn at 2.57–2.96 Å, 2 Y at 3.15 Å
B) P6_3/mmc, 300.8 Å³ per formula unit, relative energy 0 meV/atom; a = 8.925 Å, c = 8.719 Å
   Y (0.000, 0.000, 0.250): 18 Zn at 3.12–3.44 Å, 2 Y at 4.36 Å
   Y (0.333, 0.667, 0.750): 20 Zn at 3.06–3.37 Å
   Zn (0.333, 0.667, 0.399): 13 Zn at 2.60–2.96 Å, 1 Y at 3.06 Å
   Zn (0.500, 0.500, 0.500): 10 Zn at 2.58–2.72 Å, 2 Y at 3.37 Å
   Zn (0.329, 0.367, 0.250): 10 Zn at 2.58–2.96 Å, 2 Y at 3.12–3.17 Å
   Zn (0.162, 0.838, 0.521): 9 Zn at 2.53–2.85 Å, 3 Y at 3.21–3.44 Å

* * *

Y2TZn in Fm-3m (No. 225): T = Cu, Ag and Au (±0.05 eV per atom)

| compound | a (Å) | T–Y distance (Å) | energy of formation (eV per formula unit) |
| --- | --- | --- | --- |
| Y2CuZn | 7.031 | 3.04 | -1.10 |
| Y2AgZn | 7.174 | 3.11 | -1.29 |
| Y2AuZn | 7.114 | 3.08 | -2.39 |

* * *

ZYb3 in I4/mmm (No. 139): Z = Li, K and Rb

| compound | a (Å) | c (Å) | Z–Yb distance (Å) | formation energy (eV per formula unit) |
| --- | --- | --- | --- | --- |
| LiYb3 | 5.214 | 10.814 | 3.69 | 0.34 |
| KYb3 | 5.747 | 11.474 | 4.06 | 0.68 |
| RbYb3 | 5.866 | 11.525 | 4.11 | 0.80 |

* * *

ZYb3 in Fm-3m (No. 225): Z = Na, K and Cs (±0.05 eV/atom)

| compound | a (Å) | volume per formula unit (Å³) | formation energy from the elements (eV/atom) |
| --- | --- | --- | --- |
| NaYb3 | 8.633 | 160.9 | 0.088 |
| KYb3 | 9.066 | 186.3 | 0.179 |
| CsYb3 | 9.324 | 202.7 | 0.220 |

* * *

M3Yb in P6_3/mmc (No. 194): M = La, Ce, Pr, Nd, Pm, Sm and Gd (±0.05 eV per atom)

| compound | a (Å) | c (Å) | volume per formula unit (Å³) | shortest distance from M (Å) | formation energy (eV per formula unit) |
| --- | --- | --- | --- | --- | --- |
| La3Yb | 7.562 | 6.034 | 149.4 | 3.72 | 0.13 |
| Ce3Yb | 7.337 | 5.889 | 137.3 | 3.62 | 0.28 |
| Pr3Yb | 7.332 | 5.880 | 136.9 | 3.62 | 0.18 |
| Nd3Yb | 7.299 | 5.845 | 134.8 | 3.60 | 0.18 |
| Pm3Yb | 7.249 | 5.826 | 132.6 | 3.58 | 0.21 |
| Sm3Yb | 7.246 | 5.820 | 132.3 | 3.58 | 0.17 |
| Gd3Yb | 7.252 | 5.810 | 132.3 | 3.57 | 0.21 |

* * *

Relaxed crystal structures

### YbAg3
Space group P6_3/mmc (No. 194), 8 atoms in the conventional cell
Cell: a = 6.229 Å, c = 4.857 Å
Yb ×2 at 0.6667 0.3333 0.2500
Ag ×6 at 0.3087 0.1544 0.7500
Volume 81.6 Å³ per formula unit, formation energy -0.57 eV per formula unit

### FeNBr4
Space group P-1 (No. 2), 24 atoms in the conventional cell
Cell: a = 7.240 Å, b = 10.095 Å, c = 10.824 Å, α = 70.10 °, β = 76.17 °, γ = 76.43 °
Fe ×2 at 0.5722 0.1708 0.2500
Fe ×2 at 0.5499 0.4011 0.4022
Br ×2 at 0.3719 0.7932 0.2124
Br ×2 at 0.0950 0.6539 0.1408
Br ×2 at 0.7512 0.0094 0.1421
Br ×2 at 0.7521 0.5304 0.4564
Br ×2 at 0.6130 0.4271 0.1624
Br ×2 at 0.6355 0.1372 0.4704
Br ×2 at 0.8764 0.7482 0.6183
Br ×2 at 0.8001 0.8092 0.8895
N ×2 at 0.1318 0.7358 0.2613
N ×2 at 0.3045 0.1883 0.2517
Volume 178.0 Å³ per formula unit, formation energy 0.86 eV per formula unit

### NaCa2Fe5Si8O24
Space group P1 (No. 1), 40 atoms in the conventional cell
Cell: a = 5.265 Å, b = 9.872 Å, c = 10.299 Å, α = 61.74 °, β = 83.08 °, γ = 75.31 °
Na ×1 at 0.1312 0.4303 0.9980
Ca ×1 at 0.4997 0.2791 0.4535
Ca ×1 at 0.4911 0.7292 0.5459
Fe ×1 at 0.4968 0.0803 0.8386
Fe ×1 at 0.4924 0.9294 0.1519
Fe ×1 at 0.9973 0.1762 0.6458
Fe ×1 at 0.9967 0.8237 0.3540
Fe ×1 at 0.9982 0.0044 0.9997
Si ×1 at 0.2895 0.8009 0.8327
Si ×1 at 0.2928 0.6347 0.1672
Si ×1 at 0.7006 0.2005 0.1681
Si ×1 at 0.7074 0.3669 0.8314
Si ×1 at 0.7962 0.8789 0.6612
Si ×1 at 0.7949 0.5459 0.3369
Si ×1 at 0.1976 0.1228 0.3378
Si ×1 at 0.2007 0.4578 0.6618
O ×1 at 0.2108 0.9702 0.8258
O ×1 at 0.2222 0.7961 0.1789
O ×1 at 0.7671 0.0287 0.1809
O ×1 at 0.7859 0.2083 0.8183
O ×1 at 0.7167 0.0499 0.6547
O ×1 at 0.7086 0.7154 0.3353
O ×1 at 0.2832 0.9539 0.3396
O ×1 at 0.2831 0.2897 0.6623
O ×1 at 0.7135 0.8982 0.0062
O ×1 at 0.2636 0.1119 0.0142
O ×1 at 0.7939 0.8791 0.5065
O ×1 at 0.7893 0.3969 0.4932
O ×1 at 0.2066 0.1225 0.4913
O ×1 at 0.2090 0.6075 0.5076
O ×1 at 0.0880 0.7794 0.7381
O ×1 at 0.0879 0.5229 0.2611
O ×1 at 0.9049 0.2211 0.2611
O ×1 at 0.9131 0.4803 0.7437
O ×1 at 0.5774 0.7716 0.7587
O ×1 at 0.5813 0.5316 0.2385
O ×1 at 0.4052 0.2380 0.2327
O ×1 at 0.4124 0.4676 0.7662
O ×1 at 0.2915 0.6562 1.0000
O ×1 at 0.7014 0.3422 0.0003
Volume 456.0 Å³ per formula unit, formation energy -110.53 eV per formula unit

### HoNi2B2
Space group C2/c (No. 15), 20 atoms in the conventional cell
Cell: a = 8.367 Å, b = 5.196 Å, c = 6.874 Å, β = 127.03 °
Ho ×4 at 0.0000 0.8815 0.2500
Ni ×8 at 0.8719 0.4067 0.2997
B ×8 at 0.1696 0.6749 0.0223
Volume 59.6 Å³ per formula unit, formation energy -2.76 eV per formula unit

### NaMg14Cu
Space group Amm2 (No. 38), 32 atoms in the conventional cell
Cell: a = 10.146 Å, b = 6.354 Å, c = 10.987 Å
Na ×2 at 0.0000 0.0000 0.8299
Mg ×2 at 0.5000 0.5000 0.8327
Mg ×2 at 0.5000 0.0000 0.8350
Mg ×4 at 0.0000 0.2420 0.5803
Mg ×4 at 0.5000 0.2536 0.5826
Mg ×8 at 0.2435 0.2432 0.4151
Mg ×4 at 0.2349 0.5000 0.6711
Mg ×4 at 0.2561 0.0000 0.6654
Cu ×2 at 0.0000 0.5000 0.8419
Volume 354.2 Å³ per formula unit, formation energy 0.79 eV per formula unit

### Ca8Bi12O25
Space group P1 (No. 1), 135 atoms in the conventional cell
Cell: a = 10.323 Å, b = 11.591 Å, c = 21.862 Å, α = 103.81 °, β = 97.39 °, γ = 95.42 °
Ca: neighbours 5 to 7 O at 2.18–3.13 Å
Bi: neighbours 2 to 5 O at 2.01–2.88 Å
O: neighbours 0 to 3 Bi at 2.01–2.88 Å, 1 to 3 Ca at 2.18–3.13 Å, 0 to 1 O at 1.50–1.53 Å
Volume 832.6 Å³ per formula unit, formation energy -79.56 eV per formula unit

### Cu4As2O9
Space group Pnma (No. 62), 60 atoms in the conventional cell
Cell: a = 8.247 Å, b = 6.377 Å, c = 13.758 Å
Cu ×4 at 0.3642 0.7500 0.5530
Cu ×8 at 0.3559 0.4934 0.3450
Cu ×4 at 0.5809 0.7500 0.0879
As ×4 at 0.4996 0.7500 0.8438
As ×4 at 0.1596 0.7500 0.0874
O ×4 at 0.3565 0.7500 0.1024
O ×4 at 0.3125 0.7500 0.4115
O ×8 at 0.6186 0.4635 0.1494
O ×4 at 0.6303 0.7500 0.9370
O ×8 at 0.5888 0.5266 0.3607
O ×4 at 0.8902 0.2500 0.2397
O ×4 at 0.9013 0.2500 0.0309
Volume 180.9 Å³ per formula unit, formation energy -17.38 eV per formula unit

### Na2CdO2
Space group P1 (No. 1), 40 atoms in the conventional cell
Cell: a = 9.210 Å, b = 9.218 Å, c = 9.220 Å, α = 109.55 °, β = 109.29 °, γ = 109.43 °
Na ×1 at 0.5085 0.5425 0.2782
Na ×1 at 0.0329 0.2636 0.5423
Na ×1 at 0.7245 0.9467 0.4593
Na ×1 at 0.9558 0.9638 0.2243
Na ×1 at 0.5534 0.7776 0.0167
Na ×1 at 0.7270 0.7695 0.7347
Na ×1 at 0.2501 0.5335 0.4894
Na ×1 at 0.0165 0.7473 0.9650
Na ×1 at 0.2424 0.7722 0.7852
Na ×1 at 0.7632 0.2584 0.7153
Na ×1 at 0.2288 0.7185 0.2714
Na ×1 at 0.5447 0.9931 0.7711
Na ×1 at 0.9826 0.2628 0.0322
Na ×1 at 0.7315 0.4638 0.5211
Na ×1 at 0.2610 0.2344 0.2614
Na ×1 at 0.4519 0.2296 0.9863
Cd ×1 at 0.2301 0.4968 0.9599
Cd ×1 at 0.4591 0.0019 0.2395
Cd ×1 at 0.7745 0.2342 0.2296
Cd ×1 at 0.0375 0.0397 0.7769
Cd ×1 at 0.2810 0.0461 0.5350
Cd ×1 at 0.7825 0.5091 0.0375
Cd ×1 at 0.9720 0.7218 0.4631
Cd ×1 at 0.4854 0.4603 0.7210
O ×1 at 0.2436 0.2873 0.0208
O ×1 at 0.0207 0.2490 0.2802
O ×1 at 0.0141 0.9934 0.5074
O ×1 at 0.4550 0.7458 0.2090
O ×1 at 0.2853 0.5283 0.7581
O ×1 at 0.7886 0.0311 0.7466
O ×1 at 0.7358 0.2043 0.4475
O ×1 at 0.5072 0.0136 0.0185
O ×1 at 0.2489 0.7952 0.5398
O ×1 at 0.2270 0.9758 0.2626
O ×1 at 0.7349 0.4723 0.2437
O ×1 at 0.5311 0.2577 0.7774
O ×1 at 0.9980 0.5001 0.9903
O ×1 at 0.9738 0.7625 0.7141
O ×1 at 0.7465 0.6995 0.9632
O ×1 at 0.4926 0.4967 0.5042
Volume 75.5 Å³ per formula unit, formation energy -7.02 eV per formula unit